Crystal structures (calculated, from a machine-learned potential, ±0.03 eV per atom)

W2O5
Space group Cmcm (No. 63), 28 atoms in the conventional cell
Cell: a = 3.840 Å, b = 9.587 Å, c = 10.244 Å
W ×8; neighbours 6 O at 1.77–2.15 Å
O ×4; neighbours 2 W at 1.87 Å
O ×8; neighbours 2 W at 1.77–2.15 Å
O ×8; neighbours 3 W at 2.00–2.09 Å
Volume 94.3 Å³ per formula unit, formation energy -13.43 eV per formula unit

Y2WO6
Space group P2_12_12_1 (No. 19), 36 atoms in the conventional cell
Cell: a = 5.201 Å, b = 8.998 Å, c = 9.863 Å
Y ×4; neighbours 8 O at 2.22–3.16 Å
Y ×4; neighbours 7 O at 2.27–2.38 Å
W ×4; neighbours 6 O at 1.84–2.01 Å
O ×4; neighbours 1 W at 2.01 Å, 3 Y at 2.28–2.36 Å
O ×4; neighbours 1 W at 1.96 Å, 3 Y at 2.27–2.52 Å
O ×4; neighbours 1 W at 1.93 Å, 2 Y at 2.22 Å
O ×4; neighbours 1 W at 1.88 Å, 2 Y at 2.31 Å
O ×4; neighbours 1 W at 1.84 Å, 2 Y at 2.28 Å
O ×4; neighbours 1 W at 1.89 Å, 3 Y at 2.32–3.16 Å
Volume 115.4 Å³ per formula unit, formation energy -29.93 eV per formula unit

Y2W2O9
Space group P-1 (No. 2), 26 atoms in the conventional cell
Cell: a = 6.624 Å, b = 6.977 Å, c = 7.269 Å, α = 70.94 °, β = 84.71 °, γ = 82.79 °
Y ×2; neighbours 9 O at 2.29–2.57 Å
Y ×2; neighbours 9 O at 2.37–2.52 Å
W ×2; neighbours 6 O at 1.78–2.18 Å
W ×2; neighbours 5 O at 1.80–1.92 Å
O ×2; neighbours 1 W at 1.79 Å, 2 Y at 2.29–2.43 Å
O ×2; neighbours 2 W at 1.89–2.18 Å, 2 Y at 2.45–2.50 Å
O ×2; neighbours 1 W at 1.98 Å, 3 Y at 2.32–2.39 Å
O ×2; neighbours 1 W at 1.79 Å, 2 Y at 2.37–2.49 Å
O ×2; neighbours 2 W at 1.88–2.10 Å, 1 Y at 2.35 Å
O ×2; neighbours 1 W at 1.78 Å, 1 Y at 2.31 Å
O ×2; neighbours 1 W at 1.92 Å, 3 Y at 2.42–2.48 Å
O ×2; neighbours 1 W at 1.81 Å, 2 Y at 2.44–2.52 Å
O ×2; neighbours 1 W at 1.80 Å, 2 Y at 2.45–2.57 Å
Volume 157.3 Å³ per formula unit, formation energy -38.58 eV per formula unit

Y2W2O7
Space group Fd-3m (No. 227), 88 atoms in the conventional cell
Cell: a = 10.242 Å
Y ×16; neighbours 8 O at 2.22–2.45 Å
W ×16; neighbours 6 O at 2.03 Å
O ×8; neighbours 4 Y at 2.22 Å
O ×48; neighbours 2 W at 2.03 Å, 2 Y at 2.45 Å
Volume 134.3 Å³ per formula unit, formation energy -31.18 eV per formula unit

YWO3
Space group Pnma (No. 62), 20 atoms in the conventional cell
Cell: a = 5.859 Å, b = 7.633 Å, c = 5.353 Å
Y ×4; neighbours 8 O at 2.21–2.69 Å
W ×4; neighbours 6 O at 2.10 Å
O ×8; neighbours 2 W at 2.10 Å, 3 Y at 2.29–2.69 Å
O ×4; neighbours 2 W at 2.10 Å, 2 Y at 2.21–2.26 Å
Volume 59.9 Å³ per formula unit, formation energy -12.85 eV per formula unit

YW3O8
Space group P1 (No. 1), 12 atoms in the conventional cell
Cell: a = 5.000 Å, b = 5.161 Å, c = 6.030 Å, α = 102.89 °, β = 90.04 °, γ = 106.40 °
Y ×1; neighbours 6 O at 2.16–2.38 Å
W ×1; neighbours 6 O at 1.94–2.18 Å, 2 W at 2.54–2.78 Å
W ×1; neighbours 6 O at 1.80–2.17 Å, 2 W at 2.54–2.75 Å
W ×1; neighbours 6 O at 1.82–2.20 Å, 2 W at 2.75–2.78 Å
O ×1; neighbours 1 W at 1.80 Å, 1 Y at 2.20 Å
O ×1; neighbours 2 W at 1.96–2.06 Å, 1 Y at 2.30 Å
O ×1; neighbours 3 W at 1.94–2.01 Å
O ×1; neighbours 3 W at 2.03–2.18 Å, 1 Y at 2.38 Å
O ×1; neighbours 2 W at 1.91–2.01 Å, 1 Y at 2.36 Å
O ×1; neighbours 1 W at 1.82 Å, 1 Y at 2.16 Å
O ×1; neighbours 3 W at 2.03–2.10 Å
O ×1; neighbours 3 W at 2.04–2.20 Å, 1 Y at 2.33 Å
Volume 145.2 Å³ per formula unit, formation energy -27.92 eV per formula unit